## Relaxed crystal structures (calculated, from a machine-learned potential, ±0.03 eV/atom)

LaCN2Cl
Space group P2_1/m (No. 11), 10 atoms in the conventional cell
Cell: a = 5.308 Å, b = 4.018 Å, c = 7.500 Å, β = 100.87 °
La ×2 at 0.6746 0.2500 0.2371
C ×2 at 0.8483 0.2500 0.8594
N ×2 at 0.9295 0.7500 0.1577
N ×2 at 0.3782 0.7500 0.1189
Cl ×2 at 0.2429 0.2500 0.4561
Volume 78.5 Å³ per formula unit, formation energy -1.385 eV/atom

Lu2CCl2
Space group R-3m (No. 166), 15 atoms in the conventional cell
Cell: a = 3.590 Å, c = 27.134 Å
Lu ×6 at 0.3333 0.6667 0.5476
C ×3 at 0.0000 0.0000 0.5000
Cl ×6 at 0.6667 0.3333 0.6109
Volume 101.0 Å³ per formula unit, formation energy -1.835 eV/atom

Na3MgC2ClO6
Space group Fd-3m (No. 227), 208 atoms in the conventional cell, origin choice 2
Cell: a = 14.064 Å
Na ×48 at 0.6250 0.6250 0.8610
Mg ×16 at 0.2500 0.7500 0.5000
C ×32 at 0.7822 0.4678 0.4678
Cl ×16 at 0.2500 0.2500 0.5000
O ×96 at 0.5055 0.7445 0.3942
Volume 173.9 Å³ per formula unit, formation energy -2.130 eV/atom

MnC8N2Cl4
Space group P1 (No. 1), 60 atoms in the conventional cell
Cell: a = 5.314 Å, b = 12.511 Å, c = 14.557 Å, α = 89.95 °, β = 89.99 °, γ = 88.19 °
Mn ×1 at 0.2839 0.0830 0.9902
Mn ×1 at 0.7838 0.5836 0.5094
Mn ×1 at 0.7160 0.9163 0.0095
Mn ×1 at 0.2161 0.4171 0.4903
C ×1 at 0.8362 0.2253 0.5561
C ×1 at 0.3360 0.7246 0.9439
C ×1 at 0.1639 0.7756 0.4438
C ×1 at 0.6638 0.2746 0.0560
C ×1 at 0.7900 0.4143 0.5381
C ×1 at 0.2899 0.9136 0.9620
C ×1 at 0.2098 0.5865 0.4619
C ×1 at 0.7102 0.0856 0.0379
C ×1 at 0.6876 0.3210 0.5776
C ×1 at 0.3652 0.8082 0.0184
C ×1 at 0.1346 0.6918 0.5183
C ×1 at 0.8125 0.1788 0.0774
C ×1 at 0.3123 0.6798 0.4224
C ×1 at 0.6346 0.1910 0.9815
C ×1 at 0.8654 0.3090 0.4816
C ×1 at 0.1874 0.8204 0.9225
C ×1 at 0.0119 0.6095 0.8026
C ×1 at 0.5122 0.1099 0.6975
C ×1 at 0.9872 0.3896 0.1976
C ×1 at 0.4887 0.8911 0.3027
C ×1 at 0.4188 0.5168 0.9662
C ×1 at 0.9191 0.0176 0.5339
C ×1 at 0.5809 0.4823 0.0339
C ×1 at 0.0813 0.9833 0.4662
C ×1 at 0.2465 0.4716 0.9037
C ×1 at 0.8445 0.1217 0.5737
C ×1 at 0.6554 0.3781 0.0737
C ×1 at 0.2537 0.0287 0.4037
C ×1 at 0.7532 0.5276 0.0964
C ×1 at 0.1560 0.8791 0.4263
C ×1 at 0.3442 0.6211 0.9263
C ×1 at 0.7467 0.9721 0.5963
N ×1 at 0.5990 0.3455 0.4823
N ×1 at 0.0989 0.8447 0.0178
N ×1 at 0.4009 0.6552 0.5176
N ×1 at 0.9010 0.1545 0.9821
N ×1 at 0.1842 0.5671 0.8603
N ×1 at 0.6844 0.0676 0.6397
N ×1 at 0.8153 0.4320 0.1398
N ×1 at 0.3161 0.9333 0.3603
Cl ×1 at 0.1113 0.3530 0.8926
Cl ×1 at 0.6115 0.8536 0.6074
Cl ×1 at 0.8884 0.6461 0.1075
Cl ×1 at 0.3889 0.1473 0.3927
Cl ×1 at 0.2328 0.0737 0.1514
Cl ×1 at 0.7319 0.5733 0.3484
Cl ×1 at 0.7677 0.9263 0.8485
Cl ×1 at 0.2677 0.4267 0.6514
Cl ×1 at 0.6036 0.2136 0.7649
Cl ×1 at 0.7691 0.5361 0.7643
Cl ×1 at 0.7314 0.9647 0.2645
Cl ×1 at 0.8952 0.2857 0.2649
Cl ×1 at 0.3981 0.7872 0.2352
Cl ×1 at 0.2301 0.4628 0.2360
Cl ×1 at 0.2693 0.0364 0.7358
Cl ×1 at 0.1033 0.7134 0.7351
Volume 241.8 Å³ per formula unit, formation energy 0.663 eV/atom

MnC3NCl3
Space group Pnma (No. 62), 32 atoms in the conventional cell
Cell: a = 16.118 Å, b = 7.016 Å, c = 6.256 Å
Mn ×4 at 0.4803 0.7500 0.4538
C ×4 at 0.2655 0.7500 0.9451
C ×4 at 0.7111 0.7500 0.6868
C ×4 at 0.3776 0.7500 0.2149
N ×4 at 0.3239 0.7500 0.0899
Cl ×8 at 0.5717 0.9989 0.3062
Cl ×4 at 0.8605 0.2500 0.3686
Volume 176.9 Å³ per formula unit, formation energy -0.045 eV/atom

Mn2SnC9ClO9
Space group P2_1/c (No. 14), 88 atoms in the conventional cell
Cell: a = 8.608 Å, b = 12.161 Å, c = 15.048 Å, β = 115.70 °
Mn ×4 at 0.3164 0.1883 0.0718
Mn ×4 at 0.9523 0.0119 0.3895
Sn ×4 at 0.0623 0.1696 0.5199
C ×4 at 0.5386 0.7163 0.8303
C ×4 at 0.5146 0.5847 0.4002
C ×4 at 0.8776 0.9106 0.2917
C ×4 at 0.1543 0.1008 0.9738
C ×4 at 0.3724 0.2431 0.4788
C ×4 at 0.0695 0.8735 0.6928
C ×4 at 0.2711 0.5412 0.1310
C ×4 at 0.2430 0.1329 0.1630
C ×4 at 0.8210 0.0195 0.5869
Cl ×4 at 0.8182 0.2175 0.9983
O ×4 at 0.0561 0.4536 0.4148
O ×4 at 0.2026 0.0988 0.2200
O ×4 at 0.1719 0.3497 0.2731
O ×4 at 0.4123 0.9402 0.6506
O ×4 at 0.4101 0.9802 0.8845
O ×4 at 0.0977 0.6957 0.2494
O ×4 at 0.5519 0.1609 0.7314
O ×4 at 0.5935 0.7985 0.5779
O ×4 at 0.6851 0.4593 0.0765
Volume 354.9 Å³ per formula unit, formation energy -0.834 eV/atom